Crystal structure (calculated, machine-learned potential, ±0.04 eV per atom)

### Th2Ta6O19
Space group P6_3/mcm (No. 193), 54 atoms in the conventional cell
Cell: a = 6.347 Å, c = 19.969 Å
Th ×4 at 0.6667 0.3333 0.0000; neighbours 8 O at 2.29–2.89 Å
Ta ×12 at 0.6506 0.0000 0.3435; neighbours 7 O at 1.90–2.61 Å
O ×8 at 0.3333 0.6667 0.6449; neighbours 3 Ta at 2.08 Å, 1 Th at 2.89 Å
O ×12 at 0.6220 0.0000 0.4427; neighbours 1 Ta at 1.99 Å, 2 Th at 2.29 Å
O ×12 at 0.0000 0.7601 0.6572; neighbours 3 Ta at 1.96–2.61 Å
O ×6 at 0.0000 0.4085 0.7500; neighbours 2 Ta at 1.90 Å
Volume 348.4 Å³ per formula unit, formation energy -89.30 eV per formula unit